## Crystal structure (computed, from a machine-learned potential, ±0.7 kcal/mol per atom)

### BaLaCl5
Space group P2_1/c (No. 14), 56 atoms in the conventional cell
Cell: a = 12.921 Å, b = 9.246 Å, c = 18.274 Å, β = 131.36 °
Ba ×4 at 0.5619 0.2496 0.2198
Ba ×4 at 0.2768 0.2494 0.3010
La ×4 at 0.2713 0.7502 0.9731
La ×4 at 0.9671 0.7486 0.0963
Cl ×4 at 0.1139 0.7447 0.0253
Cl ×4 at 0.5215 0.2494 0.0321
Cl ×4 at 0.2441 0.2517 0.1083
Cl ×4 at 0.4670 0.9258 0.1460
Cl ×4 at 0.7875 0.9491 0.0802
Cl ×4 at 0.7864 0.5505 0.0810
Cl ×4 at 0.4677 0.5737 0.1459
Cl ×4 at 0.1846 0.9451 0.2111
Cl ×4 at 0.1865 0.5552 0.2146
Cl ×4 at 0.9783 0.2504 0.2194
Volume 204.8 Å³ per formula unit, formation energy -454 kcal/mol